## Crystal structures (computed, ±0.07 eV/atom)

Na2ZrSe3
Space group C2/m (No. 12), 24 atoms in the conventional cell
Cell: a = 6.895 Å, b = 11.960 Å, c = 7.196 Å, β = 108.87 °
Na ×2 at 0.5000 0.5000 0.0000; neighbours 6 Se at 2.91 Å
Na ×2 at 0.0000 0.5000 0.5000; neighbours 6 Se at 2.84–3.03 Å
Na ×4 at 0.0000 0.8427 0.5000; neighbours 6 Se at 2.89–3.05 Å
Zr ×4 at 0.5000 0.8313 0.0000; neighbours 6 Se at 2.68–2.71 Å
Se ×8 at 0.2561 0.8202 0.2262; neighbours 2 Zr at 2.68 Å, 4 Na at 2.89–3.05 Å
Se ×4 at 0.2835 0.0000 0.7760; neighbours 2 Zr at 2.71 Å, 4 Na at 2.84–2.97 Å
Volume 140.4 Å³ per formula unit, formation energy -1.519 eV/atom

Na3Mg2La2PS5O24
Space group P1 (No. 1), 111 atoms in the conventional cell
Cell: a = 8.599 Å, b = 8.722 Å, c = 22.884 Å, α = 88.85 °, β = 88.57 °, γ = 61.07 °
Na: neighbours 5 to 9 O at 2.23–3.00 Å
La: neighbours 7 to 9 O at 2.24–3.40 Å
Mg: neighbours 6 O at 1.95–2.30 Å
P: neighbours 4 O at 1.51–1.58 Å
S: neighbours 4 O at 1.44–1.51 Å
O: neighbours 0 to 1 S at 1.44–1.51 Å, 0 to 2 Na at 2.23–3.00 Å, 0 to 2 La at 2.24–3.40 Å, 0 to 1 P at 1.51–1.58 Å, 0 to 1 Mg at 1.95–2.30 Å
Volume 500.5 Å³ per formula unit, formation energy -2.394 eV/atom

LiMnHP3O10
Space group P1 (No. 1), 32 atoms in the conventional cell
Cell: a = 4.824 Å, b = 8.629 Å, c = 9.238 Å, α = 99.07 °, β = 90.48 °, γ = 90.85 °
Li ×1 at 0.4829 0.1995 0.7461; neighbours 3 O at 1.91–2.08 Å
Li ×1 at 0.4767 0.7047 0.2147; neighbours 4 O at 2.04–2.34 Å
Mn ×1 at 0.4937 0.0023 0.0063; neighbours 6 O at 1.86–2.20 Å
Mn ×1 at 0.4997 0.5009 0.5037; neighbours 6 O at 1.86–2.38 Å
P ×1 at 0.9720 0.2808 0.5741; neighbours 4 O at 1.47–1.66 Å
P ×1 at 0.7513 0.2348 0.2727; neighbours 4 O at 1.50–1.57 Å
P ×1 at 0.9934 0.2372 0.9887; neighbours 4 O at 1.49–1.61 Å
P ×1 at 0.0055 0.7674 0.0295; neighbours 4 O at 1.50–1.62 Å
P ×1 at 0.2438 0.7670 0.7403; neighbours 4 O at 1.49–1.58 Å
P ×1 at 0.0227 0.7323 0.4431; neighbours 4 O at 1.48–1.59 Å
H ×1 at 0.0769 0.9608 0.3695; neighbours 1 O at 0.97 Å
H ×1 at 0.9810 0.4840 0.0010; neighbours 1 O at 1.01 Å
O ×1 at 0.8002 0.1010 0.9355; neighbours 1 P at 1.51 Å, 1 Mn at 1.87 Å
O ×1 at 0.2884 0.2097 0.9468; neighbours 1 P at 1.49 Å, 1 Li at 2.07 Å, 1 Mn at 2.20 Å
O ×1 at 0.8448 0.1739 0.6654; neighbours 1 P at 1.47 Å, 1 Li at 1.91 Å
O ×1 at 0.8787 0.3897 0.9461; neighbours 1 H at 1.01 Å, 1 P at 1.54 Å
O ×1 at 0.5810 0.0951 0.2057; neighbours 1 P at 1.50 Å, 1 Mn at 1.93 Å
O ×1 at 0.9227 0.1893 0.4032; neighbours 2 P at 1.56–1.66 Å
O ×1 at 0.2828 0.3052 0.5875; neighbours 1 P at 1.51 Å, 1 Li at 2.08 Å, 1 Mn at 2.22 Å
O ×1 at 0.8310 0.4398 0.5804; neighbours 1 P at 1.53 Å, 1 Mn at 1.86 Å
O ×1 at 0.9879 0.2680 0.1648; neighbours 2 P at 1.57–1.61 Å
O ×1 at 0.5878 0.3806 0.3179; neighbours 1 P at 1.50 Å, 1 Mn at 1.91 Å
O ×1 at 0.4228 0.6309 0.6853; neighbours 1 P at 1.49 Å, 1 Mn at 1.91 Å
O ×1 at 0.0290 0.7226 0.8527; neighbours 2 P at 1.56–1.62 Å
O ×1 at 0.2038 0.5909 0.4087; neighbours 1 P at 1.51 Å, 1 Mn at 1.91 Å
O ×1 at 0.7247 0.7073 0.4045; neighbours 1 P at 1.48 Å, 1 Li at 2.11 Å, 1 Mn at 2.38 Å
O ×1 at 0.0465 0.8028 0.6132; neighbours 2 P at 1.58–1.59 Å
O ×1 at 0.4003 0.9139 0.8032; neighbours 1 P at 1.50 Å, 1 Mn at 1.96 Å
O ×1 at 0.1294 0.6337 0.0917; neighbours 1 P at 1.50 Å, 1 Li at 2.05 Å
O ×1 at 0.1685 0.8610 0.3665; neighbours 1 H at 0.97 Å, 1 P at 1.57 Å, 1 Li at 2.34 Å
O ×1 at 0.7008 0.7919 0.0579; neighbours 1 P at 1.51 Å, 1 Li at 2.04 Å, 1 Mn at 2.20 Å
O ×1 at 0.1691 0.9208 0.0735; neighbours 1 P at 1.53 Å, 1 Mn at 1.86 Å
Volume 189.8 Å³ per formula unit, formation energy -2.302 eV/atom

Ac3In
Space group P6_3/mmc (No. 194), 8 atoms in the conventional cell
Cell: a = 7.565 Å, c = 5.952 Å
Ac ×6 at 0.1754 0.3508 0.2500; neighbours 12 Ac at 3.58–5.20 Å, 4 In at 3.63–3.78 Å
In ×2 at 0.3333 0.6667 0.7500; neighbours 12 Ac at 3.63–3.78 Å
Volume 147.5 Å³ per formula unit, formation energy -0.219 eV/atom

Na3Pt4Ge4
Space group I-43m (No. 217), 22 atoms in the conventional cell
Cell: a = 7.584 Å
Na ×6 at 0.5000 0.5000 0.0000; neighbours 4 Ge at 3.11 Å, 4 Pt at 3.12 Å, 4 Na at 3.79 Å
Ge ×8 at 0.8146 0.1854 0.1854; neighbours 4 Pt at 2.34–2.50 Å, 3 Na at 3.11 Å
Pt ×8 at 0.3634 0.6366 0.3634; neighbours 4 Ge at 2.34–2.50 Å, 3 Pt at 2.93 Å, 3 Na at 3.12 Å
Volume 218.1 Å³ per formula unit, formation energy -0.438 eV/atom

UCo3B2
Space group P6/mmm (No. 191), 6 atoms in the conventional cell
Cell: a = 4.972 Å, c = 3.022 Å
U ×1 at 0.0000 0.0000 0.0000; neighbours 6 B at 2.87 Å, 12 Co at 2.91 Å, 2 U at 3.02 Å
Co ×3 at 0.5000 0.0000 0.5000; neighbours 4 B at 2.08 Å, 6 Co at 2.49–3.02 Å, 4 U at 2.91 Å
B ×2 at 0.3333 0.6667 0.0000; neighbours 6 Co at 2.08 Å, 3 U at 2.87 Å
Volume 64.7 Å³ per formula unit, formation energy -0.429 eV/atom